## Relaxed crystal structures (computed, from a machine-learned potential, ±1.2 kcal/mol per atom)

### Tb3In5
Space group Cmcm (No. 63), 32 atoms in the conventional cell
Cell: a = 9.815 Å, b = 7.984 Å, c = 10.227 Å
Tb ×4 at 0.0000 0.6214 0.7500; neighbours 9 In at 3.07–3.40 Å, 8 Tb at 3.98–4.44 Å
Tb ×8 at 0.2948 0.5000 0.0000; neighbours 10 In at 3.16–3.44 Å, 7 Tb at 3.98–4.44 Å
In ×4 at 0.0000 0.0056 0.7500; neighbours 5 Tb at 3.07–3.26 Å, 6 In at 3.09–3.29 Å
In ×8 at 0.0000 0.3065 0.5465; neighbours 4 In at 2.97–3.23 Å, 6 Tb at 3.09–3.31 Å
In ×8 at 0.7846 0.2879 0.7500; neighbours 4 In at 2.97–3.29 Å, 6 Tb at 3.09–3.44 Å
Volume 200.4 Å³ per formula unit, formation energy -114 kcal/mol

---

### PrBr3O6
Space group P-1 (No. 2), 20 atoms in the conventional cell
Cell: a = 6.334 Å, b = 6.512 Å, c = 10.725 Å, α = 97.45 °, β = 105.55 °, γ = 104.23 °
Pr ×2 at 0.5344 0.6385 0.7571; neighbours 5 O at 2.13–2.99 Å
Br ×2 at 0.8961 0.2946 0.6561; neighbours 2 O at 1.71 Å
Br ×2 at 0.2871 0.2295 0.4807; neighbours 1 O at 1.82 Å
Br ×2 at 0.6412 0.2932 0.9387; neighbours 1 O at 1.79 Å
O ×2 at 0.1359 0.9447 0.8004; neighbours 1 O at 1.21 Å
O ×2 at 0.0124 0.9355 0.8690; neighbours 1 O at 1.21 Å, 1 Pr at 2.99 Å
O ×2 at 0.5882 0.8946 0.6324; neighbours 1 Br at 1.82 Å, 1 Pr at 2.29 Å
O ×2 at 0.5015 0.7677 0.9416; neighbours 1 Br at 1.79 Å, 1 Pr at 2.13 Å
O ×2 at 0.1506 0.4631 0.6523; neighbours 1 Br at 1.73 Å, 1 Pr at 2.31 Å
O ×2 at 0.8114 0.4491 0.7641; neighbours 1 Br at 1.71 Å, 1 Pr at 2.37 Å
Volume 202.0 Å³ per formula unit, formation energy -166 kcal/mol

---

### BaCu6Te6S
Space group P2 (No. 3), 14 atoms in the conventional cell
Cell: a = 6.859 Å, b = 6.890 Å, c = 6.937 Å, β = 90.59 °
Ba ×1 at 0.5000 0.4958 0.0000; neighbours 6 Cu at 3.61–3.72 Å, 12 Te at 3.67–3.78 Å
Cu ×2 at 0.8085 0.1949 0.6953; neighbours 1 S at 2.30 Å, 3 Te at 2.57–2.66 Å, 1 Ba at 3.65 Å
Cu ×2 at 0.8146 0.8111 0.3085; neighbours 1 S at 2.27 Å, 3 Te at 2.58–2.65 Å, 1 Ba at 3.72 Å
Cu ×2 at 0.2102 0.8038 0.3062; neighbours 1 S at 2.43 Å, 3 Te at 2.59–2.66 Å, 1 Ba at 3.61 Å
Te ×1 at 0.0000 0.2957 0.0000; neighbours 2 Cu at 2.57 Å, 1 Te at 2.76 Å, 2 Ba at 3.70 Å
Te ×1 at 0.0000 0.6970 0.0000; neighbours 4 Cu at 2.62–2.66 Å, 1 Te at 2.76 Å, 2 Ba at 3.70 Å
Te ×2 at 0.7025 0.4948 0.4948; neighbours 3 Cu at 2.59–2.65 Å, 1 Te at 2.78 Å, 2 Ba at 3.69–3.78 Å
Te ×2 at 0.5100 0.0033 0.2003; neighbours 3 Cu at 2.58–2.66 Å, 1 Te at 2.78 Å, 2 Ba at 3.67–3.76 Å
S ×1 at 0.0000 0.0068 0.5000; neighbours 6 Cu at 2.27–2.43 Å
Volume 327.8 Å³ per formula unit, formation energy -149 kcal/mol

---

### Cu3OF5
Space group P2_1 (No. 4), 18 atoms in the conventional cell
Cell: a = 6.060 Å, b = 4.550 Å, c = 7.545 Å, β = 93.13 °
Cu ×2 at 0.4150 0.0021 0.8340; neighbours 5 F at 1.91–2.33 Å, 1 O at 2.37 Å
Cu ×2 at 0.9218 0.5079 0.8316; neighbours 1 O at 1.88 Å, 4 F at 1.91–2.30 Å
Cu ×2 at 0.2445 0.4944 0.4983; neighbours 1 O at 1.90 Å, 4 F at 1.92–2.28 Å
O ×2 at 0.2598 0.2981 0.2769; neighbours 3 Cu at 1.88–2.37 Å
F ×2 at 0.4007 0.7994 0.0561; neighbours 2 Cu at 1.91 Å
F ×2 at 0.0924 0.1978 0.9399; neighbours 3 Cu at 1.91–2.33 Å
F ×2 at 0.0648 0.7986 0.3900; neighbours 3 Cu at 1.92–2.28 Å
F ×2 at 0.7615 0.1999 0.2785; neighbours 3 Cu at 1.91–2.30 Å
F ×2 at 0.5687 0.7017 0.3892; neighbours 2 Cu at 1.92 Å
Volume 103.9 Å³ per formula unit, formation energy -310 kcal/mol